## Crystal structures (calculated, ±3 kJ/mol per atom)

Ba2Cu2O5
Space group Pna2_1 (No. 33), 36 atoms in the conventional cell
Cell: a = 10.433 Å, b = 4.067 Å, c = 13.980 Å
Ba ×4 at 0.5407 0.3291 0.1336; neighbours 6 O at 2.61–2.74 Å
Ba ×4 at 0.7114 0.3402 0.4575; neighbours 6 O at 2.56–2.72 Å
Cu ×4 at 0.5123 0.1460 0.8425; neighbours 4 O at 1.82–1.85 Å
Cu ×4 at 0.7347 0.3560 0.7532; neighbours 4 O at 1.81–1.85 Å
O ×4 at 0.5835 0.1599 0.7216; neighbours 2 Cu at 1.82–1.85 Å, 2 Ba at 2.67–2.74 Å
O ×4 at 0.5438 0.8515 0.4658; neighbours 1 Cu at 1.82 Å, 3 Ba at 2.61–2.72 Å
O ×4 at 0.6256 0.0884 0.2967; neighbours 2 Cu at 1.84 Å, 2 Ba at 2.63 Å
O ×4 at 0.6619 0.3506 0.8742; neighbours 2 Cu at 1.82–1.85 Å, 2 Ba at 2.66–2.72 Å
O ×4 at 0.7086 0.8422 0.1308; neighbours 1 Cu at 1.81 Å, 3 Ba at 2.56–2.72 Å
Volume 148.3 Å³ per formula unit, formation energy -1520 kJ/mol

Ba2GeO4
Space group P2_1/c (No. 14), 56 atoms in the conventional cell
Cell: a = 8.982 Å, b = 11.021 Å, c = 10.956 Å, β = 94.77 °
Ba ×4 at 0.9266 0.0743 0.2038; neighbours 8 O at 2.49–3.47 Å
Ba ×4 at 0.8098 0.4188 0.0694; neighbours 7 O at 2.50–3.37 Å
Ba ×4 at 0.6584 0.4153 0.4126; neighbours 7 O at 2.57–3.11 Å
Ba ×4 at 0.6369 0.7929 0.4256; neighbours 6 O at 2.59–2.97 Å
Ge ×4 at 0.9728 0.7977 0.0746; neighbours 4 O at 1.76 Å
Ge ×4 at 0.5540 0.0753 0.2988; neighbours 4 O at 1.75–1.77 Å
O ×4 at 0.9465 0.3547 0.2849; neighbours 1 Ge at 1.76 Å, 4 Ba at 2.67–3.22 Å
O ×4 at 0.9096 0.6469 0.0858; neighbours 1 Ge at 1.76 Å, 4 Ba at 2.67–3.24 Å
O ×4 at 0.8774 0.2052 0.0192; neighbours 1 Ge at 1.76 Å, 3 Ba at 2.49–2.57 Å
O ×4 at 0.8334 0.6071 0.5045; neighbours 1 Ge at 1.76 Å, 4 Ba at 2.77–3.29 Å
O ×4 at 0.7289 0.0103 0.3462; neighbours 1 Ge at 1.76 Å, 3 Ba at 2.56–2.70 Å
O ×4 at 0.5747 0.4583 0.1784; neighbours 1 Ge at 1.76 Å, 3 Ba at 2.55–2.81 Å
O ×4 at 0.5438 0.1074 0.1402; neighbours 1 Ge at 1.77 Å, 4 Ba at 2.67–3.47 Å
O ×4 at 0.4747 0.7022 0.1103; neighbours 1 Ge at 1.75 Å, 3 Ba at 2.59–3.37 Å
Volume 135.1 Å³ per formula unit, formation energy -1887 kJ/mol